# PtH8O6 polymorphs (calculated, ±7 meV/atom)

a) P1, 108.2 Å³ per formula unit, relative energy 31 meV/atom; a = 5.442 Å, b = 5.460 Å, c = 7.315 Å, α = 88.9 °, β = 88.3 °, γ = 85.2 °
   H: 1 O at 0.97–1.04 Å
   Pt: 6 O at 1.97–2.05 Å
   O: 1 to 2 H at 0.97–1.04 Å, 1 Pt at 1.97–2.05 Å
b) P1, 108.6 Å³ per formula unit, relative energy 22 meV/atom; a = 5.482 Å, b = 5.526 Å, c = 7.228 Å, α = 90.0 °, β = 93.8 °, γ = 96.0 °
   H: 1 O at 0.97–1.07 Å
   Pt: 6 O at 1.99–2.01 Å
   O: 1 to 2 H at 0.97–1.07 Å, 1 Pt at 1.99–2.01 Å
c) P1, 109.5 Å³ per formula unit, relative energy 14 meV/atom; a = 5.439 Å, b = 5.462 Å, c = 7.433 Å, α = 89.0 °, β = 85.8 °, γ = 83.8 °
   H: 1 O at 0.97–1.02 Å
   Pt: 6 O at 1.97–2.04 Å
   O: 1 to 2 H at 0.97–1.02 Å, 1 Pt at 1.97–2.04 Å
d) Cc, 108.7 Å³ per formula unit, relative energy 22 meV/atom; a = 8.167 Å, b = 7.384 Å, c = 7.222 Å, β = 92.9 °
   H: 1 O at 0.97–1.06 Å
   Pt: 6 O at 1.99–2.00 Å
   O: 1 to 2 H at 0.97–1.06 Å, 1 Pt at 1.99–2.00 Å
e) P1, 110.4 Å³ per formula unit, relative energy 10 meV/atom; a = 5.517 Å, b = 5.536 Å, c = 7.290 Å, α = 87.3 °, β = 88.4 °, γ = 83.2 °
   H: 1 O at 0.97–1.05 Å
   Pt: 6 O at 1.94–2.07 Å
   O: 1 to 2 H at 0.97–1.05 Å, 1 Pt at 1.94–2.07 Å
f) P1, 110.4 Å³ per formula unit, relative energy 0 meV/atom; a = 5.477 Å, b = 5.513 Å, c = 7.394 Å, α = 88.0 °, β = 86.4 °, γ = 82.7 °
   H: 1 O at 0.96–1.05 Å
   Pt: 6 O at 1.96–2.04 Å
   O: 1 to 2 H at 0.96–1.05 Å, 1 Pt at 1.96–2.04 Å


# HfPtSi polymorphs

a) F-43m, 53.4 Å³ per formula unit, relative energy 552 meV/atom
   Hf: 4 Si at 2.59 Å, 6 Pt at 2.99 Å, 12 Hf at 4.23 Å
   Si: 4 Hf at 2.59 Å, 4 Pt at 2.59 Å
   Pt: 4 Si at 2.59 Å, 6 Hf at 2.99 Å
b) Pnma, 47.4 Å³ per formula unit, relative energy 0 meV/atom
   Hf: 5 Si at 2.72–2.82 Å, 6 Pt at 2.96–3.07 Å, 6 Hf at 3.30–3.87 Å
   Si: 4 Pt at 2.46–2.55 Å, 5 Hf at 2.72–2.82 Å
   Pt: 4 Si at 2.46–2.55 Å, 2 Pt at 2.88 Å, 6 Hf at 2.96–3.07 Å


# HfPt3 polymorphs

A) Pm-3m, 62.9 Å³ per formula unit, relative energy 0 meV/atom
   Hf: 12 Pt at 2.81 Å, 6 Hf at 3.98 Å
   Pt: 4 Hf at 2.81 Å, 8 Pt at 2.81 Å

B) P6_3/mmc, 62.9 Å³ per formula unit, relative energy 0 meV/atom
   Hf: 12 Pt at 2.81–2.83 Å, 6 Hf at 3.98 Å
   Hf: 12 Pt at 2.81 Å, 6 Hf at 3.98 Å
   Pt: 8 Pt at 2.81 Å, 4 Hf at 2.81 Å
   Pt: 8 Pt at 2.76–2.86 Å, 4 Hf at 2.81–2.83 Å


# HfPtGe polymorphs (±1.9 kJ/mol)

1) Pnma, 49.5 Å³ per formula unit, relative energy 0.0 kJ/mol
   Hf: 5 Ge at 2.74–2.86 Å, 6 Pt at 2.99–3.15 Å, 6 Hf at 3.42–3.94 Å
   Ge: 4 Pt at 2.50–2.62 Å, 5 Hf at 2.74–2.86 Å
   Pt: 4 Ge at 2.50–2.62 Å, 2 Pt at 2.91 Å, 6 Hf at 2.99–3.15 Å
2) F-43m, 60.4 Å³ per formula unit, relative energy 205.0 kJ/mol
   Hf: 4 Ge at 2.70 Å, 4 Pt at 2.70 Å
   Ge: 4 Hf at 2.70 Å, 6 Pt at 3.11 Å
   Pt: 4 Hf at 2.70 Å, 6 Ge at 3.11 Å


# HfPtAl polymorphs

1) P-62c, 51.3 Å³ per formula unit, energy above the lowest 0.0 kJ/mol; a = 7.055 Å, c = 7.148 Å
   Hf (0.414, 0.391, 0.750): 5 Pt at 2.77–2.85 Å, 6 Al at 2.98–3.14 Å, 6 Hf at 3.50–3.95 Å
   Al (0.000, 0.260, 0.500): 4 Pt at 2.56–2.66 Å, 6 Hf at 2.98–3.14 Å
   Pt (0.333, 0.667, 0.969): 3 Al at 2.66 Å, 6 Hf at 2.77–2.85 Å, 1 Pt at 3.14 Å
   Pt (0.000, 0.000, 0.750): 6 Al at 2.56 Å, 3 Hf at 2.84 Å

2) P-62m, 51.5 Å³ per formula unit, energy above the lowest 3.7 kJ/mol; a = 7.037 Å, c = 3.605 Å
   Hf (0.000, 0.402, 0.000): 5 Pt at 2.80–2.83 Å, 6 Al at 3.00–3.07 Å, 6 Hf at 3.61–3.72 Å
   Al (0.000, 0.743, 0.500): 4 Pt at 2.56–2.65 Å, 6 Hf at 3.00–3.07 Å
   Pt (0.333, 0.667, 0.500): 3 Al at 2.65 Å, 6 Hf at 2.80 Å
   Pt (0.000, 0.000, 0.000): 6 Al at 2.56 Å, 3 Hf at 2.83 Å


# HfPt polymorphs (±1.3 kJ/mol)

a) Pm-3m, 35.8 Å³ per formula unit, energy above the lowest 36.3 kJ/mol; a = 3.295 Å
   Hf (0.000, 0.000, 0.000): 8 Pt at 2.85 Å, 6 Hf at 3.29 Å
   Pt (0.500, 0.500, 0.500): 8 Hf at 2.85 Å, 6 Pt at 3.29 Å
b) Cmcm, 36.6 Å³ per formula unit, energy above the lowest 0.0 kJ/mol; a = 3.324 Å, b = 10.241 Å, c = 4.298 Å
   Hf (0.000, 0.643, 0.750): 7 Pt at 2.73–2.91 Å, 10 Hf at 3.32–4.30 Å
   Pt (0.000, 0.910, 0.750): 7 Hf at 2.73–2.91 Å, 4 Pt at 2.84–3.32 Å


# Lowest-energy products of mixtures of solids, 0 K

3 PtI2 + 2 Cr → 3 Pt + 2 CrI3   -3.66 ± 0.2 eV
ZrBr4 + 4 Cs → Zr + 4 CsBr   -9.36 ± 0.18 eV
7 YbCl3 + 3 Nb → Nb3Cl7 + 7 YbCl2   -3.18 ± 0.6 eV


# Pt3I8 polymorphs (±7 kJ/mol)

a) P4_12_12, 359.0 Å³ per formula unit, energy above the lowest 0.0 kJ/mol
   Pt: 6 I at 2.60–3.15 Å
   Pt: 6 I at 2.64–2.70 Å
   I: 3 Pt at 2.60–3.12 Å
   I: 2 Pt at 2.69–3.15 Å
   I: 2 Pt at 2.61–2.63 Å
   I: 2 Pt at 2.61–2.64 Å

b) P4_32_12, 358.6 Å³ per formula unit, energy above the lowest 0.0 kJ/mol
   Pt: 6 I at 2.60–3.15 Å
   Pt: 6 I at 2.63–2.69 Å
   I: 3 Pt at 2.60–3.12 Å
   I: 2 Pt at 2.69–3.15 Å
   I: 2 Pt at 2.61–2.63 Å
   I: 2 Pt at 2.61–2.63 Å


# Lowest-energy products of mixtures of solids, 0 K

PtI4 + NdI3: no products of lower energy found
RbBr + BBr3: no products of lower energy found
MoF6 + LuF3: no products of lower energy found
9 La2Se3 + 5 Ga2Se3 ⟶ 2 La9Ga5Se21   -0.56 ± 1.2 eV


3 PtI2 + 3 Sn ⟶ SnI2 + SnI4 + Pt3Sn
Formation energies (kcal/mol): PtI2 -8; Sn 0; SnI2 -36; SnI4 -49; Pt3Sn -37.
ΔE = 1×(-36) + 1×(-49) + 1×(-37) − 3×(-8) − 3×(0) = -98 ± 5 kcal/mol

8 GeF4 + 8 Ce ⟶ 5 Ge + 8 CeF3 + Ge3F8
Formation energies (kcal/mol): GeF4 -295.5; Ce 0.0; Ge 0.0; CeF3 -408.7; Ge3F8 -605.4.
ΔE = 5×(0.0) + 8×(-408.7) + 1×(-605.4) − 8×(-295.5) − 8×(0.0) ≈ -1511 ± 18 kcal/mol

Gd2O3 + Sn: no products of lower energy found

IrS2 + TiS2: no products of lower energy found

14 NH3 + 8 U ⟶ 21 H2 + 2 U4N7
Formation energies (kcal/mol): NH3 -28.4; U 0.0; H2 0.0; U4N7 -381.3.
ΔE = 21×(0.0) + 2×(-381.3) − 14×(-28.4) − 8×(0.0) ≈ -365 ± 80 kcal/mol

2 Ag2S + Th ⟶ 4 Ag + ThS2
Formation energies (kcal/mol): Ag2S -7; Th 0; Ag 0; ThS2 -159.
ΔE = 4×(0) + 1×(-159) − 2×(-7) − 1×(0) = -145 ± 14 kcal/mol

25 PbF4 + 20 V ⟶ 5 Pb + 8 VF3 + 4 Pb5V3F19
Formation energies (kcal/mol): PbF4 -215.6; V 0.0; Pb 0.0; VF3 -292.1; Pb5V3F19 -1693.2.
ΔE = 5×(0.0) + 8×(-292.1) + 4×(-1693.2) − 25×(-215.6) − 20×(0.0) ≈ -3720 ± 18 kcal/mol

PtS2 + 4 K ⟶ Pt + 2 K2S
Formation energies (kcal/mol): PtS2 -26; K 0; Pt 0; K2S -87.
ΔE = 1×(0) + 2×(-87) − 1×(-26) − 4×(0) = -148 ± 6 kcal/mol

2 BF3 + 3 Ca ⟶ 2 B + 3 CaF2
Formation energies (kcal/mol): BF3 -279.4; Ca 0.0; B 0.0; CaF2 -294.6.
ΔE = 2×(0.0) + 3×(-294.6) − 2×(-279.4) − 3×(0.0) ≈ -325 ± 5 kcal/mol

DyI3 + Bi: no products of lower energy found